## Crystal structures (computed, ±0.03 eV/atom)

### Sr2Cu2TiO7
Space group Ima2 (No. 46), 48 atoms in the conventional cell
Cell: a = 24.498 Å, b = 5.290 Å, c = 5.085 Å
Sr ×8 at 0.6432 0.5120 0.9789; neighbours 9 O at 2.46–3.14 Å
Ti ×4 at 0.7500 0.0689 0.0448; neighbours 4 O at 1.77–1.88 Å
Cu ×8 at 0.5599 0.4929 0.4776; neighbours 4 O at 1.86–1.88 Å
O ×4 at 0.7500 0.3983 0.9126; neighbours 2 Ti at 1.87 Å, 2 Sr at 2.71 Å
O ×8 at 0.5716 0.7494 0.7279; neighbours 2 Cu at 1.88 Å, 2 Sr at 2.50 Å
O ×8 at 0.5781 0.2497 0.2277; neighbours 2 Cu at 1.86 Å, 2 Sr at 2.46 Å
O ×8 at 0.6847 0.9515 0.9582; neighbours 1 Ti at 1.77 Å, 4 Sr at 2.54–3.14 Å
Volume 164.8 Å³ per formula unit, formation energy -1.989 eV/atom

---

### TlSr2CuO5
Space group P4/mmm (No. 123), 9 atoms in the conventional cell
Cell: a = 3.670 Å, c = 8.957 Å
Sr ×2 at 0.0000 0.0000 0.2862; neighbours 9 O at 2.56–2.65 Å
Tl ×1 at 0.5000 0.5000 0.0000; neighbours 6 O at 2.05–2.60 Å
Cu ×1 at 0.5000 0.5000 0.5000; neighbours 6 O at 1.84–2.43 Å
O ×2 at 0.5000 0.5000 0.2290; neighbours 1 Tl at 2.05 Å, 1 Cu at 2.43 Å, 4 Sr at 2.65 Å
O ×2 at 0.5000 0.0000 0.5000; neighbours 2 Cu at 1.84 Å, 4 Sr at 2.65 Å
O ×1 at 0.0000 0.0000 0.0000; neighbours 2 Sr at 2.56 Å, 4 Tl at 2.60 Å
Volume 120.7 Å³ per formula unit, formation energy -1.836 eV/atom

---

### Sr2Cu2VO7
Space group Cm (No. 8), 48 atoms in the conventional cell
Cell: a = 7.440 Å, b = 24.136 Å, c = 5.198 Å, β = 134.17 °
Sr ×4 at 0.7386 0.8881 0.4707; neighbours 9 O at 2.39–3.32 Å
Sr ×4 at 0.7587 0.6114 0.4909; neighbours 9 O at 2.39–3.21 Å
V ×2 at 0.6705 0.5000 0.9698; neighbours 4 O at 1.67–1.78 Å
V ×2 at 0.3096 0.5000 0.0978; neighbours 4 O at 1.70–1.92 Å
Cu ×4 at 0.7516 0.8111 0.9831; neighbours 4 O at 1.90 Å
Cu ×4 at 0.7459 0.6892 0.9775; neighbours 4 O at 1.89 Å
O ×2 at 0.8739 0.0000 0.5250; neighbours 2 V at 1.76–1.92 Å, 2 Sr at 2.83 Å
O ×2 at 0.6380 0.5000 0.2782; neighbours 2 V at 1.78–1.91 Å, 2 Sr at 2.81 Å
O ×4 at 0.4985 0.8242 0.9805; neighbours 2 Cu at 1.90 Å, 2 Sr at 2.39 Å
O ×4 at 0.9973 0.6761 0.4789; neighbours 2 Cu at 1.90 Å, 2 Sr at 2.39 Å
O ×4 at 0.9995 0.8283 0.9807; neighbours 2 Cu at 1.89 Å, 2 Sr at 2.39 Å
O ×4 at 0.4995 0.6720 0.4812; neighbours 2 Cu at 1.90 Å, 2 Sr at 2.39 Å
O ×4 at 0.3114 0.9411 0.0239; neighbours 1 V at 1.67 Å, 4 Sr at 2.62–3.32 Å
O ×4 at 0.1974 0.5637 0.9101; neighbours 1 V at 1.70 Å, 4 Sr at 2.61–3.21 Å
Volume 167.4 Å³ per formula unit, formation energy -1.859 eV/atom

---

### Sr2Cu2YVO7
Space group Cm (No. 8), 52 atoms in the conventional cell
Cell: a = 7.722 Å, b = 22.799 Å, c = 5.408 Å, β = 134.50 °
Sr ×4 at 0.7645 0.3952 0.5247; neighbours 9 O at 2.56–3.19 Å
Sr ×4 at 0.2329 0.6048 0.4968; neighbours 9 O at 2.50–3.21 Å
Y ×4 at 0.2509 0.2500 0.5160; neighbours 8 O at 2.38–2.45 Å
V ×2 at 0.3199 0.5000 0.0352; neighbours 4 O at 1.75–1.86 Å
V ×2 at 0.6792 0.5000 0.8945; neighbours 4 O at 1.84–1.95 Å
Cu ×4 at 0.7493 0.3178 0.0144; neighbours 4 O at 1.93–1.94 Å
Cu ×4 at 0.2519 0.6843 0.0172; neighbours 4 O at 1.92 Å
O ×2 at 0.6263 0.5000 0.4851; neighbours 2 V at 1.86–1.95 Å, 2 Sr at 2.56 Å
O ×2 at 0.3626 0.5000 0.7366; neighbours 2 V at 1.86–1.94 Å, 2 Sr at 2.56 Å
O ×4 at 0.9984 0.3122 0.0107; neighbours 2 Cu at 1.94 Å, 2 Y at 2.38–2.41 Å, 2 Sr at 2.66 Å
O ×4 at 0.0036 0.6881 0.5170; neighbours 2 Cu at 1.93 Å, 2 Y at 2.38–2.41 Å, 2 Sr at 2.65–2.67 Å
O ×4 at 0.5020 0.3151 0.0196; neighbours 2 Cu at 1.92 Å, 2 Y at 2.42–2.44 Å, 2 Sr at 2.67–2.72 Å
O ×4 at 0.4982 0.6846 0.5150; neighbours 2 Cu at 1.92 Å, 2 Y at 2.43–2.45 Å, 2 Sr at 2.69–2.72 Å
O ×4 at 0.2049 0.4305 0.9909; neighbours 1 V at 1.75 Å, 4 Sr at 2.56–3.19 Å
O ×4 at 0.7992 0.5730 0.0891; neighbours 1 V at 1.84 Å, 4 Sr at 2.50–3.21 Å
Volume 169.8 Å³ per formula unit, formation energy -2.494 eV/atom

---

### Sr8CuW3O18
Space group P-1 (No. 2), 60 atoms in the conventional cell
Cell: a = 5.710 Å, b = 10.317 Å, c = 15.306 Å, α = 108.73 °, β = 100.39 °, γ = 90.26 °
Sr ×2 at 0.4366 0.7924 0.8868; neighbours 9 O at 2.50–3.25 Å
Sr ×2 at 0.7790 0.4661 0.5770; neighbours 12 O at 2.56–3.25 Å
Sr ×2 at 0.1370 0.1536 0.2596; neighbours 8 O at 2.47–2.97 Å
Sr ×2 at 0.3945 0.3680 0.7507; neighbours 11 O at 2.53–3.37 Å
Sr ×2 at 0.6977 0.0929 0.4067; neighbours 8 O at 2.41–3.27 Å
Sr ×2 at 0.0479 0.7163 0.0590; neighbours 8 O at 2.37–2.96 Å
Sr ×1 at 0.0000 0.0000 0.0000; neighbours 6 O at 2.40–2.47 Å
Sr ×2 at 0.1580 0.8419 0.3322; neighbours 6 O at 2.35–2.47 Å
Sr ×1 at 0.5000 0.5000 0.0000; neighbours 6 O at 2.38–2.43 Å
Cu ×2 at 0.3235 0.6469 0.6609; neighbours 5 O at 1.99–2.17 Å
W ×2 at 0.4115 0.0984 0.8334; neighbours 6 O at 1.92–1.94 Å
W ×2 at 0.7569 0.7439 0.5047; neighbours 6 O at 1.82–2.08 Å
W ×2 at 0.0783 0.4225 0.1792; neighbours 6 O at 1.86–1.98 Å
O ×2 at 0.6268 0.0950 0.9455; neighbours 1 W at 1.93 Å, 4 Sr at 2.47–3.09 Å
O ×2 at 0.0356 0.7178 0.5958; neighbours 1 W at 2.00 Å, 1 Cu at 2.03 Å, 4 Sr at 2.48–3.09 Å
O ×2 at 0.3826 0.4069 0.2582; neighbours 1 W at 1.97 Å, 1 Cu at 2.09 Å, 4 Sr at 2.70–2.97 Å
O ×2 at 0.1404 0.0352 0.8702; neighbours 1 W at 1.92 Å, 4 Sr at 2.40–3.08 Å
O ×2 at 0.5355 0.6740 0.5766; neighbours 1 Cu at 2.00 Å, 1 W at 2.08 Å, 4 Sr at 2.56–2.89 Å
O ×2 at 0.8853 0.3440 0.2467; neighbours 1 W at 1.97 Å, 1 Cu at 1.99 Å, 4 Sr at 2.48–3.37 Å
O ×2 at 0.4598 0.9114 0.7669; neighbours 1 W at 1.92 Å, 3 Sr at 2.47–2.63 Å
O ×2 at 0.7802 0.5612 0.4332; neighbours 1 W at 1.87 Å, 1 Cu at 2.17 Å, 4 Sr at 2.56–3.17 Å
O ×2 at 0.1251 0.2321 0.1034; neighbours 1 W at 1.98 Å, 5 Sr at 2.43–3.25 Å
O ×2 at 0.2358 0.1091 0.7172; neighbours 1 W at 1.92 Å, 3 Sr at 2.35–2.67 Å
O ×2 at 0.4804 0.7558 0.4215; neighbours 1 W at 1.87 Å, 4 Sr at 2.44–2.95 Å
O ×2 at 0.7863 0.4082 0.0940; neighbours 1 W at 1.89 Å, 4 Sr at 2.38–3.07 Å
O ×2 at 0.6715 0.1792 0.8007; neighbours 1 W at 1.92 Å, 3 Sr at 2.36–2.73 Å
O ×2 at 0.9635 0.8216 0.4551; neighbours 1 W at 1.82 Å, 3 Sr at 2.41–3.25 Å
O ×2 at 0.2285 0.4998 0.1057; neighbours 1 W at 1.88 Å, 4 Sr at 2.43–2.96 Å
O ×2 at 0.3289 0.2840 0.8923; neighbours 1 W at 1.94 Å, 3 Sr at 2.38–2.66 Å
O ×2 at 0.7315 0.9180 0.5982; neighbours 1 W at 1.93 Å, 4 Sr at 2.39–3.27 Å
O ×2 at 0.0469 0.5928 0.2659; neighbours 1 W at 1.86 Å, 4 Sr at 2.47–3.28 Å
Volume 419.0 Å³ per formula unit, formation energy -2.822 eV/atom

---

### Sr2Cu3YO7
Space group Pmmm (No. 47), 13 atoms in the conventional cell
Cell: a = 3.696 Å, b = 3.825 Å, c = 11.353 Å
Sr ×2 at 0.0000 0.5000 0.3175; neighbours 10 O at 2.67–2.91 Å
Y ×1 at 0.0000 0.5000 0.0000; neighbours 8 O at 2.35–2.37 Å
Cu ×1 at 0.5000 0.0000 0.5000; neighbours 4 O at 1.84–1.91 Å
Cu ×2 at 0.5000 0.0000 0.1494; neighbours 5 O at 1.87–2.14 Å
O ×2 at 0.0000 0.0000 0.1240; neighbours 2 Cu at 1.87 Å, 2 Y at 2.37 Å, 2 Sr at 2.91 Å
O ×2 at 0.5000 0.0000 0.3384; neighbours 2 Cu at 1.84–2.14 Å, 4 Sr at 2.67 Å
O ×1 at 0.5000 0.5000 0.5000; neighbours 2 Cu at 1.91 Å, 4 Sr at 2.78 Å
O ×2 at 0.5000 0.5000 0.1283; neighbours 2 Cu at 1.93 Å, 2 Y at 2.35 Å, 2 Sr at 2.83 Å
Volume 160.5 Å³ per formula unit, formation energy -2.119 eV/atom

---

### Sr9Zn2Cu2O14
Space group Cm (No. 8), 54 atoms in the conventional cell
Cell: a = 22.418 Å, b = 3.605 Å, c = 11.110 Å, β = 101.33 °
Sr ×2 at 0.8090 0.5000 0.4385; neighbours 6 O at 2.47–2.73 Å
Sr ×2 at 0.8098 0.5000 0.1055; neighbours 8 O at 2.52–3.16 Å
Sr ×2 at 0.8259 0.5000 0.7930; neighbours 6 O at 2.39–2.68 Å
Sr ×2 at 0.6882 0.0000 0.2205; neighbours 6 O at 2.40–2.72 Å
Sr ×2 at 0.9758 0.5000 0.1516; neighbours 7 O at 2.48–3.00 Å
Sr ×2 at 0.5018 0.0000 0.4912; neighbours 6 O at 2.38–2.61 Å
Sr ×2 at 0.7009 0.0000 0.5913; neighbours 6 O at 2.43–2.73 Å
Sr ×2 at 0.5212 0.0000 0.7945; neighbours 6 O at 2.41–2.63 Å
Sr ×2 at 0.6749 0.0000 0.8754; neighbours 8 O at 2.62–2.89 Å
Zn ×2 at 0.6008 0.5000 0.0431; neighbours 4 O at 1.90–2.08 Å
Zn ×2 at 0.8872 0.0000 0.2959; neighbours 4 O at 1.94–2.01 Å
Cu ×2 at 0.8989 0.0000 0.6221; neighbours 2 O at 1.78–1.83 Å
Cu ×2 at 0.6039 0.5000 0.3656; neighbours 2 O at 1.74–1.78 Å
O ×2 at 0.7968 0.0000 0.2840; neighbours 1 Zn at 2.01 Å, 5 Sr at 2.40–2.74 Å
O ×2 at 0.6956 0.5000 0.0760; neighbours 1 Zn at 2.08 Å, 5 Sr at 2.44–2.83 Å
O ×2 at 0.5245 0.5000 0.3360; neighbours 1 Cu at 1.74 Å, 4 Sr at 2.61–2.79 Å
O ×2 at 0.8961 0.0000 0.1230; neighbours 1 Zn at 1.97 Å, 4 Sr at 2.51–2.62 Å
O ×2 at 0.6850 0.5000 0.4027; neighbours 1 Cu at 1.78 Å, 5 Sr at 2.72 Å
O ×2 at 0.9057 0.5000 0.3550; neighbours 2 Zn at 1.94 Å, 4 Sr at 2.38–3.16 Å
O ×2 at 0.8061 0.0000 0.9440; neighbours 5 Sr at 2.53–2.89 Å
O ×2 at 0.7173 0.5000 0.7405; neighbours 5 Sr at 2.39–2.64 Å
O ×2 at 0.5804 0.0000 0.1100; neighbours 2 Zn at 2.04 Å, 2 Sr at 2.48 Å
O ×2 at 0.8163 0.0000 0.6112; neighbours 1 Cu at 1.83 Å, 5 Sr at 2.55–2.68 Å
O ×2 at 0.9790 0.0000 0.6301; neighbours 1 Cu at 1.78 Å, 4 Sr at 2.49–2.61 Å
O ×2 at 0.9359 0.5000 0.9178; neighbours 3 Sr at 2.56–2.58 Å
O ×2 at 0.5897 0.5000 0.8690; neighbours 1 Zn at 1.90 Å, 4 Sr at 2.41–2.62 Å
O ×2 at 0.6007 0.0000 0.6492; neighbours 4 Sr at 2.46–2.73 Å
Volume 440.2 Å³ per formula unit, formation energy -2.227 eV/atom

---

### Sr9Zn4Cu2O14
Space group C2/m (No. 12), 58 atoms in the conventional cell
Cell: a = 22.100 Å, b = 3.598 Å, c = 11.263 Å, β = 98.53 °
Sr ×4 at 0.8061 0.5000 0.4294; neighbours 6 O at 2.45–2.61 Å
Sr ×4 at 0.8131 0.5000 0.1021; neighbours 8 O at 2.54–3.29 Å
Sr ×4 at 0.8133 0.5000 0.7746; neighbours 6 O at 2.42–2.67 Å
Sr ×4 at 0.9902 0.5000 0.1929; neighbours 7 O at 2.44–3.38 Å
Sr ×2 at 0.5000 0.0000 0.5000; neighbours 6 O at 2.42–2.58 Å
Zn ×4 at 0.6100 0.5000 0.7029; neighbours 4 O at 1.94–2.02 Å
Zn ×4 at 0.6025 0.5000 0.0389; neighbours 4 O at 1.94–2.06 Å
Cu ×4 at 0.8937 0.0000 0.6239; neighbours 2 O at 1.79–1.84 Å
O ×4 at 0.7974 0.0000 0.2688; neighbours 1 Zn at 2.02 Å, 5 Sr at 2.42–2.66 Å
O ×4 at 0.6968 0.5000 0.0705; neighbours 1 Zn at 2.06 Å, 5 Sr at 2.54–2.63 Å
O ×4 at 0.5243 0.5000 0.3503; neighbours 1 Cu at 1.79 Å, 4 Sr at 2.56–2.58 Å
O ×4 at 0.9115 0.0000 0.1351; neighbours 2 Zn at 1.94 Å, 4 Sr at 2.52–2.80 Å
O ×4 at 0.6906 0.5000 0.4017; neighbours 1 Cu at 1.84 Å, 5 Sr at 2.52–2.67 Å
O ×4 at 0.9061 0.5000 0.3591; neighbours 2 Zn at 1.94 Å, 4 Sr at 2.42–3.29 Å
O ×4 at 0.5813 0.0000 0.0944; neighbours 2 Zn at 1.98 Å, 3 Sr at 2.44–3.38 Å
Volume 442.9 Å³ per formula unit, formation energy -2.489 eV/atom